## Relaxed crystal structures (calculated, machine-learned potential, ±0.05 eV per atom)

Ca3Al2N4
Space group P2_12_12_1 (No. 19), 72 atoms in the conventional cell
Cell: a = 5.808 Å, b = 10.667 Å, c = 15.805 Å
Ca ×4 at 0.7211 0.2677 0.5588; neighbours 7 N at 2.41–2.97 Å
Ca ×4 at 0.9975 0.0100 0.5730; neighbours 6 N at 2.32–3.07 Å
Ca ×4 at 0.0385 0.4715 0.7039; neighbours 7 N at 2.42–3.19 Å
Ca ×4 at 0.2078 0.2583 0.0615; neighbours 4 N at 2.42–2.51 Å
Ca ×4 at 0.2397 0.2358 0.8325; neighbours 6 N at 2.40–2.98 Å
Ca ×4 at 0.4672 0.9911 0.6800; neighbours 5 N at 2.38–2.59 Å
Al ×4 at 0.0143 0.4909 0.5069; neighbours 4 N at 1.87–1.93 Å
Al ×4 at 0.2557 0.7498 0.7486; neighbours 4 N at 1.85–1.93 Å
Al ×4 at 0.2628 0.2560 0.6283; neighbours 4 N at 1.83–1.96 Å
Al ×4 at 0.4932 0.4818 0.6309; neighbours 4 N at 1.83–1.96 Å
N ×4 at 0.8815 0.3649 0.8273; neighbours 1 Al at 1.89 Å, 5 Ca at 2.32–2.50 Å
N ×4 at 0.9771 0.2072 0.6720; neighbours 2 Al at 1.87–1.90 Å, 5 Ca at 2.41–3.19 Å
N ×4 at 0.1271 0.3873 0.1911; neighbours 2 Al at 1.83–1.85 Å, 4 Ca at 2.47–2.63 Å
N ×4 at 0.2178 0.0261 0.9113; neighbours 2 Al at 1.87–1.91 Å, 4 Ca at 2.42–3.07 Å
N ×4 at 0.2757 0.4041 0.5550; neighbours 3 Al at 1.93–1.96 Å, 4 Ca at 2.57–2.97 Å
N ×4 at 0.3693 0.3737 0.9425; neighbours 1 Al at 1.89 Å, 5 Ca at 2.40–2.59 Å
N ×4 at 0.3803 0.1274 0.5655; neighbours 2 Al at 1.83–1.87 Å, 4 Ca at 2.38–2.55 Å
N ×4 at 0.4793 0.3337 0.7037; neighbours 3 Al at 1.92–1.96 Å, 4 Ca at 2.51–2.95 Å
Volume 122.4 Å³ per formula unit, formation energy -11.45 eV per formula unit

---

BaH4B8O15
Space group P2_1/c (No. 14), 112 atoms in the conventional cell
Cell: a = 7.870 Å, b = 13.809 Å, c = 12.713 Å, β = 128.11 °
Ba ×4 at 0.3058 0.1563 0.8763; neighbours 10 O at 2.68–3.15 Å
B ×4 at 0.8920 0.3016 0.3814; neighbours 4 O at 1.45–1.51 Å
B ×4 at 0.7224 0.2568 0.1464; neighbours 3 O at 1.36 Å
B ×4 at 0.8256 0.3214 0.0063; neighbours 4 O at 1.44–1.51 Å
B ×4 at 0.6128 0.4643 0.8731; neighbours 3 O at 1.36 Å
B ×4 at 0.5640 0.3163 0.7465; neighbours 4 O at 1.45–1.51 Å
B ×4 at 0.1894 0.2475 0.6072; neighbours 3 O at 1.36 Å
B ×4 at 0.1736 0.9259 0.9994; neighbours 3 O at 1.36–1.38 Å
B ×4 at 0.9348 0.9252 0.7479; neighbours 3 O at 1.36 Å
H ×4 at 0.3983 0.0233 0.1099; neighbours 1 O at 0.99 Å
H ×4 at 0.7052 0.8964 0.5549; neighbours 1 O at 0.97 Å
H ×4 at 0.9406 0.0227 0.6388; neighbours 1 O at 0.99 Å
H ×4 at 0.4376 0.5813 0.7875; neighbours 1 O at 0.97 Å
O ×4 at 0.1198 0.2935 0.4920; neighbours 2 B at 1.36–1.45 Å, 1 Ba at 2.73 Å
O ×4 at 0.7949 0.3881 0.3913; neighbours 2 B at 1.36–1.46 Å
O ×4 at 0.8702 0.3076 0.2596; neighbours 2 B at 1.36–1.45 Å, 1 Ba at 2.82 Å
O ×4 at 0.6983 0.2634 0.0310; neighbours 2 B at 1.36–1.46 Å, 1 Ba at 2.85 Å
O ×4 at 0.7688 0.4229 0.9926; neighbours 2 B at 1.36–1.45 Å
O ×4 at 0.0064 0.8967 0.8725; neighbours 2 B at 1.37 Å
O ×4 at 0.5210 0.4175 0.7551; neighbours 2 B at 1.36–1.46 Å
O ×4 at 0.7748 0.2868 0.8771; neighbours 3 B at 1.51 Å
O ×4 at 0.5853 0.3073 0.6418; neighbours 2 B at 1.37–1.45 Å, 1 Ba at 2.71 Å
O ×4 at 0.3958 0.2530 0.7224; neighbours 2 B at 1.36–1.45 Å, 1 Ba at 2.80 Å
O ×4 at 0.0544 0.1885 0.6119; neighbours 2 B at 1.37–1.44 Å, 1 Ba at 2.68 Å
O ×4 at 0.3205 0.9937 0.0203; neighbours 1 H at 0.99 Å, 1 B at 1.38 Å, 2 Ba at 2.85–3.15 Å
O ×4 at 0.7658 0.8724 0.6437; neighbours 1 H at 0.97 Å, 1 B at 1.37 Å, 1 Ba at 3.02 Å
O ×4 at 0.0305 0.9996 0.7320; neighbours 1 H at 0.99 Å, 1 B at 1.36 Å, 1 Ba at 2.80 Å
O ×4 at 0.5562 0.5577 0.8760; neighbours 1 H at 0.97 Å, 1 B at 1.37 Å
Volume 271.8 Å³ per formula unit, formation energy -69.96 eV per formula unit

---

H5NO
Space group Pbca (No. 61), 112 atoms in the conventional cell
Cell: a = 6.913 Å, b = 18.888 Å, c = 6.923 Å
H ×8 at 0.9764 0.4676 0.8334; neighbours 1 N at 1.01 Å
H ×8 at 0.1377 0.4555 0.6666; neighbours 1 N at 1.02 Å
H ×8 at 0.1704 0.5172 0.8311; neighbours 1 N at 1.02 Å
H ×8 at 0.2534 0.3725 0.1679; neighbours 1 O at 0.98 Å
H ×8 at 0.2389 0.4022 0.9570; neighbours 1 O at 0.99 Å
H ×8 at 0.0470 0.3033 0.9120; neighbours 1 N at 1.02 Å
H ×8 at 0.8785 0.2427 0.8915; neighbours 1 N at 1.02 Å
H ×8 at 0.8974 0.3053 0.7286; neighbours 1 N at 1.01 Å
H ×8 at 0.5547 0.3799 0.0693; neighbours 1 O at 0.98 Å
H ×8 at 0.7630 0.3533 0.0100; neighbours 1 O at 0.99 Å
N ×8 at 0.1210 0.4671 0.8091; neighbours 3 H at 1.01 Å
N ×8 at 0.9075 0.2949 0.8721; neighbours 3 H at 1.01 Å
O ×8 at 0.3013 0.3649 0.0362; neighbours 2 H at 0.98 Å
O ×8 at 0.6926 0.3888 0.0891; neighbours 2 H at 0.98–0.99 Å
Volume 56.5 Å³ per formula unit, formation energy -4.63 eV per formula unit

---

CuAsSe
Space group Pbcn (No. 60), 72 atoms in the conventional cell
Cell: a = 11.748 Å, b = 6.769 Å, c = 19.129 Å
Cu ×8 at 0.6672 0.9675 0.1958; neighbours 1 As at 2.35 Å, 3 Se at 2.39–2.40 Å
Cu ×8 at 0.6661 0.6866 0.3610; neighbours 1 As at 2.38 Å, 3 Se at 2.40 Å
Cu ×8 at 0.8307 0.1376 0.0304; neighbours 1 As at 2.37 Å, 3 Se at 2.39–2.41 Å
As ×8 at 0.4850 0.5092 0.6845; neighbours 1 Cu at 2.38 Å, 1 Se at 2.39 Å, 2 As at 2.49–2.53 Å
As ×8 at 0.4844 0.1448 0.3546; neighbours 1 Cu at 2.35 Å, 1 Se at 2.38 Å, 2 As at 2.49–2.50 Å
As ×8 at 0.9835 0.6765 0.4833; neighbours 1 Cu at 2.37 Å, 1 Se at 2.39 Å, 2 As at 2.50 Å
Se ×8 at 0.8345 0.4785 0.8198; neighbours 1 As at 2.38 Å, 3 Cu at 2.40 Å
Se ×8 at 0.8344 0.1931 0.4862; neighbours 1 As at 2.39 Å, 3 Cu at 2.39 Å
Se ×8 at 0.3354 0.3661 0.8447; neighbours 3 Cu at 2.39–2.40 Å, 1 As at 2.39 Å
Volume 63.4 Å³ per formula unit, formation energy -0.61 eV per formula unit